Polymorphs of Ag3SbS3 (computed, from a machine-learned potential, ±1.1 kcal/mol)

A) P1, 155.6 Å³ per formula unit, relative energy 44.2 kcal/mol; a = 4.879 Å, b = 5.236 Å, c = 12.498 Å, α = 93.4 °, β = 95.5 °, γ = 100.9 °
   Ag: 1 to 5 S at 2.47–2.84 Å, 0 to 2 Sb at 2.79–2.98 Å
   Sb: 1 to 2 S at 2.47–2.63 Å, 0 to 4 Ag at 2.79–2.98 Å
   S: 1 to 6 Ag at 2.47–2.84 Å, 0 to 1 S at 2.07–2.11 Å, 0 to 1 Sb at 2.47–2.63 Å

B) P2_1/c, 149.0 Å³ per formula unit, relative energy 0.0 kcal/mol; a = 6.789 Å, b = 15.822 Å, c = 6.199 Å, β = 116.5 °
   Ag: 2 to 4 S at 2.43–2.80 Å
   Sb: 3 S at 2.43–2.49 Å
   S: 3 Ag at 2.43–2.80 Å, 1 Sb at 2.43–2.49 Å

C) R3c, 152.2 Å³ per formula unit, relative energy 1.4 kcal/mol; a = 10.935 Å, c = 8.817 Å
   Ag: 3 S at 2.43–2.80 Å
   Sb: 3 S at 2.46 Å
   S: 3 Ag at 2.43–2.80 Å, 1 Sb at 2.46 Å


Polymorphs of Ag3VO4 (±1.2 kcal/mol)

A) I-42m, 120.9 Å³ per formula unit, energy above the lowest 3.0 kcal/mol
   V: 4 O at 1.72 Å
   Ag: 4 O at 2.31 Å
   Ag: 4 O at 2.33 Å
   O: 1 V at 1.72 Å, 3 Ag at 2.31–2.33 Å
B) C2/c, 115.4 Å³ per formula unit, energy above the lowest 0.0 kcal/mol
   V: 4 O at 1.71–1.74 Å
   Ag: 4 O at 2.15–2.51 Å
   Ag: 4 O at 2.31–2.41 Å
   O: 1 V at 1.74 Å, 3 Ag at 2.15–2.46 Å
   O: 1 V at 1.71 Å, 3 Ag at 2.17–2.51 Å


Polymorphs of Ag4CaRu4O12 (±3 kcal/mol)

a) R3m, 262.7 Å³ per formula unit, relative energy 0.0 kcal/mol
   Ca: 6 O at 2.29–2.47 Å
   Ag: 6 O at 2.43–2.73 Å, 0 to 2 Ag at 2.71 Å
   Ru: 6 O at 1.90–1.98 Å
   O: 2 Ru at 1.90–1.98 Å, 2 Ag at 2.43–2.73 Å, 0 to 1 Ca at 2.29–2.47 Å
b) Cm, 267.1 Å³ per formula unit, relative energy 1.2 kcal/mol
   Ca: 6 O at 2.31–2.51 Å
   Ag: 3 to 5 O at 2.27–2.70 Å, 0 to 2 Ag at 2.69–2.72 Å
   Ru: 6 O at 1.79–2.06 Å
   O: 2 Ru at 1.79–2.06 Å, 0 to 1 Ca at 2.31–2.51 Å, 0 to 2 Ag at 2.27–2.70 Å
c) Imm2, 283.3 Å³ per formula unit, relative energy 99.6 kcal/mol
   Ca: 6 O at 2.21 Å
   Ag: 3 O at 2.45–2.47 Å
   Ru: 6 O at 1.85–2.17 Å
   O: 2 Ru at 1.85–2.17 Å, 0 to 1 Ca at 2.21 Å, 0 to 2 Ag at 2.45–2.47 Å


Polymorphs of Ag4MgMn4O16 (±7 meV/atom)

1) P1, 337.0 Å³ per formula unit, relative energy 12 meV/atom
   Mg: 6 O at 1.99–2.24 Å
   Mn: 4 O at 1.60–1.70 Å
   Ag: 5 to 6 O at 2.18–2.69 Å
   O: 1 Mn at 1.60–1.70 Å, 0 to 2 Ag at 2.18–2.69 Å, 0 to 1 Mg at 1.99–2.24 Å
2) P1, 344.9 Å³ per formula unit, relative energy 28 meV/atom
   Mg: 5 O at 2.00–2.08 Å
   Mn: 4 O at 1.60–1.72 Å
   Ag: 5 to 7 O at 2.19–2.75 Å
   O: 1 Mn at 1.60–1.72 Å, 0 to 1 Mg at 2.00–2.08 Å, 1 to 2 Ag at 2.19–2.75 Å
3) P1, 336.2 Å³ per formula unit, relative energy 4 meV/atom
   Mg: 5 O at 2.01–2.05 Å
   Mn: 4 O at 1.60–1.72 Å
   Ag: 5 to 6 O at 2.23–2.68 Å
   O: 1 Mn at 1.60–1.72 Å, 0 to 2 Ag at 2.23–2.68 Å, 0 to 1 Mg at 2.01–2.05 Å
4) P2/m, 324.6 Å³ per formula unit, relative energy 0 meV/atom
   Mg: 6 O at 2.04–2.15 Å
   Mn: 4 O at 1.61–1.71 Å
   Ag: 6 O at 2.25–2.48 Å
   O: 1 Mn at 1.61–1.71 Å, 1 to 2 Ag at 2.25–2.48 Å, 0 to 1 Mg at 2.04–2.15 Å
5) P1, 341.9 Å³ per formula unit, relative energy 16 meV/atom
   Mg: 6 O at 2.00–2.27 Å
   Mn: 4 O at 1.60–1.72 Å
   Ag: 6 to 7 O at 2.18–2.72 Å
   O: 1 Mn at 1.60–1.72 Å, 0 to 1 Mg at 2.00–2.27 Å, 1 to 2 Ag at 2.18–2.72 Å


Polymorphs of Ag4MgMo2Te8O24 (±30 kJ/mol)

1) P1, 566.4 Å³ per formula unit, energy above the lowest 35.5 kJ/mol; a = 5.698 Å, b = 9.047 Å, c = 11.743 Å, α = 76.2 °, β = 89.3 °, γ = 74.8 °
   Mg: 5 O at 2.01–2.30 Å
   Ag: 3 to 6 O at 2.12–2.75 Å
   Te: 3 to 5 O at 1.85–2.43 Å
   Mo: 6 O at 1.70–2.19 Å
   O: 0 to 2 Te at 1.85–2.43 Å, 0 to 1 Mo at 1.70–2.19 Å, 0 to 1 Mg at 2.01–2.30 Å, 0 to 3 Ag at 2.12–2.75 Å

2) P1, 554.5 Å³ per formula unit, energy above the lowest 25.2 kJ/mol; a = 5.585 Å, b = 9.204 Å, c = 11.664 Å, α = 102.7 °, β = 91.6 °, γ = 107.7 °
   Mg: 6 O at 2.05–2.46 Å
   Ag: 4 to 7 O at 2.19–2.74 Å
   Te: 3 to 4 O at 1.83–2.43 Å
   Mo: 6 O at 1.71–2.15 Å
   O: 0 to 2 Te at 1.83–2.43 Å, 0 to 1 Mo at 1.71–2.15 Å, 0 to 2 Ag at 2.19–2.74 Å, 0 to 1 Mg at 2.05–2.46 Å

3) P-1, 582.7 Å³ per formula unit, energy above the lowest 0.0 kJ/mol; a = 5.581 Å, b = 8.989 Å, c = 12.321 Å, α = 75.3 °, β = 86.7 °, γ = 77.1 °
   Mg: 6 O at 2.06–2.18 Å
   Ag: 5 to 6 O at 2.32–2.75 Å
   Te: 3 to 4 O at 1.83–2.30 Å
   Mo: 6 O at 1.69–2.45 Å
   O: 0 to 2 Te at 1.83–2.30 Å, 0 to 1 Mg at 2.06–2.18 Å, 0 to 1 Mo at 1.69–2.45 Å, 0 to 2 Ag at 2.32–2.75 Å


Polymorphs of Ag4MgRu4O12 (±3 kcal/mol)

a) P1, 258.7 Å³ per formula unit, relative energy 0.8 kcal/mol; a = 7.141 Å, b = 7.146 Å, c = 7.149 Å, α = 60.2 °, β = 60.1 °, γ = 60.1 °
   Mg: 6 O at 2.01–2.51 Å
   Ag: 6 O at 2.46–2.67 Å
   Ru: 6 O at 1.89–2.01 Å
   O: 2 Ru at 1.89–2.01 Å, 0 to 1 Mg at 2.01–2.51 Å, 2 Ag at 2.46–2.67 Å

b) F-43m, 272.1 Å³ per formula unit, relative energy 41.4 kcal/mol; a = 10.286 Å
   Mg: 6 O at 2.05 Å
   Ag: 6 O at 2.53–2.69 Å
   Ru: 6 O at 1.87–2.06 Å
   O: 0 to 1 Mg at 2.05 Å, 2 Ru at 1.87–2.06 Å, 2 Ag at 2.53–2.69 Å

c) Cm, 259.3 Å³ per formula unit, relative energy 0.0 kcal/mol; a = 12.400 Å, b = 7.102 Å, c = 7.160 Å, β = 124.7 °
   Mg: 5 O at 2.00–2.20 Å
   Ag: 5 to 6 O at 2.35–2.76 Å
   Ru: 6 O at 1.82–2.06 Å
   O: 2 Ru at 1.82–2.06 Å, 0 to 2 Ag at 2.35–2.76 Å, 0 to 1 Mg at 2.00–2.20 Å